## Relaxed crystal structures (computed, ±0.05 eV/atom)

### BaCaLaBiO6
Space group P-1 (No. 2), 20 atoms in the conventional cell
Cell: a = 5.995 Å, b = 6.092 Å, c = 8.630 Å, α = 90.04 °, β = 90.38 °, γ = 90.03 °
Ba ×2; neighbours 10 O at 2.62–3.43 Å
Ca ×2; neighbours 7 O at 2.36–3.11 Å
La ×1; neighbours 6 O at 2.34–2.41 Å
La ×1; neighbours 6 O at 2.33–2.42 Å
Bi ×1; neighbours 6 O at 2.07–2.12 Å
Bi ×1; neighbours 6 O at 2.07–2.12 Å
O ×2; neighbours 1 Bi at 2.07 Å, 1 La at 2.34 Å, 2 Ba at 2.62–2.92 Å, 1 Ca at 3.05 Å
O ×2; neighbours 1 Bi at 2.12 Å, 2 Ca at 2.40–3.07 Å, 1 La at 2.42 Å, 1 Ba at 2.94 Å
O ×2; neighbours 1 Bi at 2.11 Å, 1 Ca at 2.41 Å, 1 La at 2.41 Å, 1 Ba at 2.89 Å
O ×2; neighbours 1 Bi at 2.07 Å, 1 La at 2.33 Å, 2 Ba at 2.64–2.85 Å, 1 Ca at 3.11 Å
O ×2; neighbours 1 Bi at 2.10 Å, 1 La at 2.38 Å, 1 Ca at 2.42 Å, 2 Ba at 2.73–3.43 Å
O ×2; neighbours 1 Bi at 2.12 Å, 1 Ca at 2.36 Å, 1 La at 2.41 Å, 2 Ba at 2.88–3.39 Å
Volume 157.6 Å³ per formula unit, formation energy -2.596 eV/atom

### NbWNO6
Space group P1 (No. 1), 18 atoms in the conventional cell
Cell: a = 7.202 Å, b = 7.268 Å, c = 7.294 Å, α = 83.67 °, β = 60.47 °, γ = 60.72 °
Nb ×1; neighbours 6 O at 1.82–2.78 Å
Nb ×1; neighbours 6 O at 1.82–2.80 Å
W ×1; neighbours 6 O at 1.79–2.06 Å
W ×1; neighbours 6 O at 1.79–2.06 Å
N ×1; neighbours 1 O at 1.15 Å
N ×1
O ×1; neighbours 1 W at 1.81 Å, 1 Nb at 2.05 Å
O ×1; neighbours 1 Nb at 1.82 Å, 1 W at 2.04 Å
O ×1; neighbours 2 W at 1.79–2.06 Å
O ×1; neighbours 1 Nb at 1.83 Å, 1 W at 2.02 Å
O ×1; neighbours 1 W at 1.80 Å, 1 Nb at 2.08 Å
O ×1; neighbours 1 N at 1.15 Å, 2 Nb at 2.78–2.80 Å
O ×1; neighbours 1 W at 1.81 Å, 1 Nb at 2.06 Å
O ×1; neighbours 1 Nb at 1.82 Å, 1 W at 2.06 Å
O ×1; neighbours 2 Nb at 1.89 Å
O ×1; neighbours 1 Nb at 1.83 Å, 1 W at 2.04 Å
O ×1; neighbours 1 W at 1.80 Å, 1 Nb at 2.09 Å
O ×1; neighbours 2 W at 1.79–2.06 Å
Volume 142.7 Å³ per formula unit, formation energy -1.656 eV/atom

### Eu2Co5Ge3
Space group P4mm (No. 99), 10 atoms in the conventional cell
Cell: a = 3.995 Å, c = 10.168 Å
Eu ×1; neighbours 12 Co at 3.07–3.23 Å, 6 Ge at 3.09–3.75 Å, 4 Eu at 4.00 Å
Eu ×1; neighbours 9 Ge at 3.13–3.89 Å, 9 Co at 3.28–3.81 Å, 4 Eu at 4.00 Å
Co ×2; neighbours 6 Co at 2.33–2.82 Å, 2 Ge at 2.37 Å, 4 Eu at 3.13–3.29 Å
Co ×2; neighbours 4 Ge at 2.34–2.38 Å, 4 Co at 2.82 Å, 4 Eu at 3.23–3.28 Å
Co ×1; neighbours 4 Co at 2.33 Å, 1 Ge at 2.46 Å, 5 Eu at 3.07–3.81 Å
Ge ×1; neighbours 4 Co at 2.34 Å, 1 Ge at 2.74 Å, 5 Eu at 3.15–3.75 Å
Ge ×1; neighbours 4 Co at 2.37 Å, 1 Ge at 2.74 Å, 5 Eu at 3.13–3.68 Å
Ge ×1; neighbours 5 Co at 2.38–2.46 Å, 5 Eu at 3.09–3.89 Å
Volume 162.3 Å³ per formula unit, formation energy -0.317 eV/atom

### YbAlB14
Space group Imma (No. 74), 64 atoms in the conventional cell
Cell: a = 5.874 Å, b = 10.439 Å, c = 8.235 Å
Yb ×4; neighbours 20 B at 2.52–3.20 Å, 2 Yb at 3.39 Å, 2 Al at 3.59 Å
Al ×4; neighbours 12 B at 2.10–2.44 Å, 2 Al at 2.94 Å, 2 Yb at 3.59 Å
B ×8; neighbours 6 B at 1.74–1.85 Å, 3 Yb at 2.76–3.20 Å
B ×8; neighbours 3 B at 1.75–1.80 Å, 2 Al at 2.10 Å, 1 Yb at 2.52 Å
B ×8; neighbours 6 B at 1.76–1.85 Å, 2 Al at 2.34 Å
B ×16; neighbours 6 B at 1.78–1.91 Å, 2 Yb at 2.70–2.80 Å
B ×16; neighbours 6 B at 1.75–1.85 Å, 1 Al at 2.44 Å, 1 Yb at 2.81 Å
Volume 126.3 Å³ per formula unit, formation energy -0.195 eV/atom

## Relaxed crystal structure (±0.03 eV per atom)

Ba4Fe2MoWO12
Space group R-3m (No. 166), 60 atoms in the conventional cell
Cell: a = 5.706 Å, c = 27.960 Å
Ba ×6 at 0.3333 0.6667 0.2913
Ba ×6 at 0.0000 0.0000 0.1254
Fe ×6 at 0.0000 0.0000 0.2492
Mo ×3 at 0.3333 0.6667 0.1667
W ×3 at 0.0000 0.0000 0.0000
O ×18 at 0.3484 0.1742 0.2936
O ×18 at 0.0141 0.5071 0.1268
Volume 262.8 Å³ per formula unit, formation energy -52.95 eV per formula unit